# Crystal structures (calculated, ±0.05 eV per atom)

### EuCd3
Space group Fm-3m (No. 225), 16 atoms in the conventional cell
Cell: a = 7.286 Å
Eu ×4 at 0.0000 0.0000 0.0000; neighbours 14 Cd at 3.16–3.64 Å
Cd ×8 at 0.7500 0.7500 0.2500; neighbours 4 Eu at 3.16 Å, 4 Cd at 3.16 Å
Cd ×4 at 0.5000 0.5000 0.5000; neighbours 8 Cd at 3.16 Å, 6 Eu at 3.64 Å
Volume 96.7 Å³ per formula unit, formation energy -1.08 eV per formula unit
Same arrangement of atoms: PtGa3, KIn3, SrCa3, Mg3Pm

### CdEuTi2O6F
Space group Ima2 (No. 46), 44 atoms in the conventional cell
Cell: a = 6.916 Å, b = 9.932 Å, c = 7.828 Å
Eu ×4 at 0.2500 0.2746 0.7317; neighbours 2 F at 2.26–2.28 Å, 6 O at 2.34–2.83 Å
Ti ×4 at 0.0000 0.0000 0.9961; neighbours 6 O at 1.90–2.05 Å
Ti ×4 at 0.2500 0.7697 0.2826; neighbours 6 O at 1.81–2.70 Å
Cd ×4 at 0.0000 0.0000 0.5745; neighbours 4 O at 2.26–2.32 Å, 2 F at 2.28 Å
O ×4 at 0.7500 0.5787 0.4942; neighbours 2 Ti at 1.90 Å, 2 Eu at 2.36–2.83 Å
O ×8 at 0.5510 0.3694 0.6680; neighbours 2 Ti at 1.90–1.92 Å, 1 Eu at 2.34 Å
O ×8 at 0.0427 0.8640 0.8026; neighbours 2 Ti at 1.96–2.05 Å, 1 Cd at 2.26 Å, 1 Eu at 2.51 Å
O ×4 at 0.2500 0.6372 0.9817; neighbours 2 Ti at 1.81–2.70 Å, 2 Cd at 2.32 Å
F ×4 at 0.7500 0.6370 0.9981; neighbours 2 Eu at 2.26–2.28 Å, 2 Cd at 2.28 Å
Volume 134.4 Å³ per formula unit, formation energy -33.03 eV per formula unit

### EuCdGe
Space group Pnma (No. 62), 12 atoms in the conventional cell
Cell: a = 7.620 Å, b = 4.559 Å, c = 8.321 Å
Eu ×4 at 0.5128 0.2500 0.6900; neighbours 6 Ge at 3.19–3.91 Å, 6 Cd at 3.30–3.54 Å, 6 Eu at 3.90–4.56 Å
Cd ×4 at 0.6571 0.2500 0.0698; neighbours 4 Ge at 2.76–2.91 Å, 6 Eu at 3.30–3.54 Å, 2 Cd at 3.50 Å
Ge ×4 at 0.7768 0.2500 0.3923; neighbours 4 Cd at 2.76–2.91 Å, 6 Eu at 3.19–3.91 Å
Volume 72.3 Å³ per formula unit, formation energy -1.73 eV per formula unit

### EuCdHg2
Space group Fm-3m (No. 225), 16 atoms in the conventional cell
Cell: a = 7.292 Å
Eu ×4 at 0.5000 0.5000 0.5000; neighbours 8 Hg at 3.16 Å, 6 Cd at 3.65 Å
Cd ×4 at 0.0000 0.0000 0.0000; neighbours 8 Hg at 3.16 Å, 6 Eu at 3.65 Å
Hg ×8 at 0.7500 0.7500 0.7500; neighbours 4 Eu at 3.16 Å, 4 Cd at 3.16 Å
Volume 96.9 Å³ per formula unit, formation energy -1.90 eV per formula unit
Same arrangement of atoms: SmLuHg2, PmPrHg2, NdGdHg2, YbAu2In